Relaxed crystal structures (calculated, machine-learned potential, ±0.07 eV/atom)

YbRu3C
Space group Pm-3m (No. 221), 5 atoms in the conventional cell
Cell: a = 4.102 Å
Yb ×1 at 0.0000 0.0000 0.0000; neighbours 12 Ru at 2.90 Å, 6 Yb at 4.10 Å
Ru ×3 at 0.0000 0.5000 0.5000; neighbours 2 C at 2.05 Å, 8 Ru at 2.90 Å, 4 Yb at 2.90 Å
C ×1 at 0.5000 0.5000 0.5000; neighbours 6 Ru at 2.05 Å
Volume 69.0 Å³ per formula unit, formation energy -0.098 eV/atom

---

Cr2P2O7
Space group C2/c (No. 15), 132 atoms in the conventional cell
Cell: a = 20.105 Å, b = 8.364 Å, c = 9.233 Å, β = 97.17 °
Cr ×8 at 0.1795 0.1880 0.6916; neighbours 5 O at 1.97–2.48 Å
Cr ×8 at 0.0104 0.6877 0.5233; neighbours 5 O at 1.99–2.34 Å
Cr ×8 at 0.3358 0.6851 0.3394; neighbours 6 O at 2.03–2.41 Å
P ×8 at 0.3943 0.9868 0.1769; neighbours 4 O at 1.49–1.60 Å
P ×8 at 0.2663 0.9825 0.9673; neighbours 4 O at 1.51–1.59 Å
P ×8 at 0.4365 0.5187 0.6459; neighbours 4 O at 1.49–1.60 Å
O ×4 at 0.0000 0.0857 0.7500; neighbours 2 P at 1.60 Å
O ×8 at 0.2160 0.9959 0.0783; neighbours 1 P at 1.53 Å, 2 Cr at 2.05–2.09 Å
O ×8 at 0.1639 0.5692 0.9461; neighbours 2 P at 1.59 Å
O ×8 at 0.4512 0.3585 0.5866; neighbours 1 P at 1.49 Å, 1 Cr at 1.99 Å
O ×8 at 0.2719 0.1400 0.8904; neighbours 1 P at 1.51 Å, 2 Cr at 2.04–2.48 Å
O ×8 at 0.2494 0.6567 0.1360; neighbours 1 P at 1.51 Å, 2 Cr at 2.03–2.41 Å
O ×8 at 0.4232 0.6487 0.5318; neighbours 1 P at 1.51 Å, 2 Cr at 2.02–2.36 Å
O ×8 at 0.0441 0.4985 0.4057; neighbours 1 P at 1.54 Å, 2 Cr at 2.06–2.08 Å
O ×8 at 0.0978 0.6474 0.7125; neighbours 1 P at 1.51 Å, 2 Cr at 2.03–2.34 Å
O ×8 at 0.3791 0.4909 0.2409; neighbours 1 P at 1.54 Å, 2 Cr at 2.05–2.10 Å
O ×8 at 0.1229 0.6437 0.2617; neighbours 1 P at 1.49 Å, 1 Cr at 1.97 Å
Volume 128.4 Å³ per formula unit, formation energy -2.377 eV/atom

---

Cd4HgSe5
Space group P3m1 (No. 156), 20 atoms in the conventional cell
Cell: a = 4.294 Å, c = 35.014 Å
Cd ×1 at 0.0000 0.0000 0.1006; neighbours 4 Se at 2.62 Å
Cd ×1 at 0.0000 0.0000 0.3002; neighbours 4 Se at 2.63 Å
Cd ×1 at 0.0000 0.0000 0.5000; neighbours 4 Se at 2.63 Å
Cd ×1 at 0.0000 0.0000 0.6999; neighbours 4 Se at 2.62 Å
Cd ×1 at 0.0000 0.0000 0.9004; neighbours 4 Se at 2.62 Å
Cd ×1 at 0.3333 0.6667 0.2003; neighbours 4 Se at 2.63 Å
Cd ×1 at 0.3333 0.6667 0.4001; neighbours 4 Se at 2.63 Å
Cd ×1 at 0.3333 0.6667 0.6000; neighbours 4 Se at 2.63 Å
Hg ×1 at 0.3333 0.6667 0.7997; neighbours 4 Se at 2.63 Å
Hg ×1 at 0.3333 0.6667 0.9999; neighbours 4 Se at 2.63 Å
Se ×1 at 0.0000 0.0000 0.0254; neighbours 1 Cd at 2.63 Å, 3 Hg at 2.63 Å
Se ×1 at 0.0000 0.0000 0.2250; neighbours 4 Cd at 2.63 Å
Se ×1 at 0.0000 0.0000 0.4249; neighbours 4 Cd at 2.63 Å
Se ×1 at 0.0000 0.0000 0.6247; neighbours 4 Cd at 2.63 Å
Se ×1 at 0.0000 0.0000 0.8251; neighbours 1 Cd at 2.63 Å, 3 Hg at 2.63 Å
Se ×1 at 0.3333 0.6667 0.1251; neighbours 4 Cd at 2.62 Å
Se ×1 at 0.3333 0.6667 0.3249; neighbours 4 Cd at 2.63 Å
Se ×1 at 0.3333 0.6667 0.5248; neighbours 4 Cd at 2.63 Å
Se ×1 at 0.3333 0.6667 0.7243; neighbours 3 Cd at 2.62 Å, 1 Hg at 2.64 Å
Se ×1 at 0.3333 0.6667 0.9246; neighbours 3 Cd at 2.62 Å, 1 Hg at 2.64 Å
Volume 279.6 Å³ per formula unit, formation energy -0.656 eV/atom

---

Dy6FeBi2
Space group P-62m (No. 189), 9 atoms in the conventional cell
Cell: a = 8.211 Å, c = 4.128 Å
Dy ×3 at 0.2337 0.0000 0.5000; neighbours 2 Fe at 2.82 Å, 2 Bi at 3.22 Å, 10 Dy at 3.32–4.13 Å
Dy ×3 at 0.6036 0.0000 0.0000; neighbours 1 Fe at 3.25 Å, 4 Bi at 3.26 Å, 12 Dy at 3.51–4.36 Å
Fe ×1 at 0.0000 0.0000 0.0000; neighbours 9 Dy at 2.82–3.25 Å
Bi ×2 at 0.3333 0.6667 0.5000; neighbours 9 Dy at 3.22–3.26 Å
Volume 241.0 Å³ per formula unit, formation energy -0.545 eV/atom

---

NpSb
Space group P4/mmm (No. 123), 2 atoms in the conventional cell
Cell: a = 3.960 Å, c = 3.317 Å
Np ×1 at 0.5000 0.5000 0.0000; neighbours 8 Sb at 3.25 Å, 6 Np at 3.32–3.96 Å
Sb ×1 at 0.0000 0.0000 0.5000; neighbours 8 Np at 3.25 Å, 2 Sb at 3.32 Å
Volume 52.0 Å³ per formula unit, formation energy -0.678 eV/atom

---

Mg5Pd2
Space group P6_3/mmc (No. 194), 28 atoms in the conventional cell
Cell: a = 8.855 Å, c = 7.787 Å
Mg ×12 at 0.5932 0.7966 0.9578; neighbours 4 Pd at 2.61–3.16 Å, 10 Mg at 2.93–3.45 Å
Mg ×6 at 0.5106 0.0212 0.7500; neighbours 3 Pd at 2.39–2.93 Å, 8 Mg at 2.93–3.18 Å
Mg ×2 at 0.0000 0.0000 0.5000; neighbours 6 Pd at 2.68 Å, 6 Mg at 3.14 Å
Pd ×6 at 0.1204 0.2407 0.2500; neighbours 10 Mg at 2.61–3.16 Å, 3 Pd at 3.20–3.27 Å
Pd ×2 at 0.3333 0.6667 0.2500; neighbours 9 Mg at 2.39–3.02 Å, 3 Pd at 3.27 Å
Volume 132.2 Å³ per formula unit, formation energy -0.311 eV/atom